Relaxed crystal structure (calculated, ±0.03 eV/atom)

### FeSb2O4
Space group P4_2/mbc (No. 135), 28 atoms in the conventional cell
Cell: a = 8.569 Å, c = 5.881 Å
Fe ×4 at 0.0000 0.5000 0.7500; neighbours 6 O at 2.10–2.16 Å
Sb ×8 at 0.6757 0.3344 0.0000; neighbours 3 O at 1.94–1.99 Å
O ×8 at 0.3569 0.0995 0.5000; neighbours 1 Sb at 1.94 Å, 2 Fe at 2.10 Å
O ×8 at 0.8221 0.6779 0.7500; neighbours 2 Sb at 1.99 Å, 1 Fe at 2.16 Å
Volume 108.0 Å³ per formula unit, formation energy -1.487 eV/atom
Same arrangement of atoms: CoSb2O4, MnSb2O4, CoAs2O4, ZnSb2O4